## Lowest-energy products of mixtures of solids, 0 K (computed)

Cs2S + Hg: no products of lower energy found
9 PbF2 + 3 FeF2 -> Pb + Pb8Fe3F24   -1 ± 16 kcal/mol
EuBr2 + HoBr3: no products of lower energy found